Relaxed crystal structures (computed, machine-learned potential, ±3 kJ/mol per atom)

Mg6BiSnO8
Space group Pmm2 (No. 25), 16 atoms in the conventional cell
Cell: a = 4.179 Å, b = 8.304 Å, c = 5.560 Å
Mg ×1 at 0.5000 0.0000 0.4585; neighbours 5 O at 2.08–2.13 Å
Mg ×1 at 0.5000 0.5000 0.4673; neighbours 5 O at 1.96–2.22 Å
Mg ×2 at 0.0000 0.2465 0.4447; neighbours 5 O at 2.05–2.21 Å
Mg ×2 at 0.5000 0.2524 0.9723; neighbours 5 O at 2.17–2.20 Å
Sn ×1 at 0.0000 0.0000 0.9790; neighbours 5 O at 2.17–2.26 Å
Bi ×1 at 0.0000 0.5000 0.9019; neighbours 5 O at 2.27–2.41 Å
O ×2 at 0.0000 0.2524 0.0768; neighbours 3 Mg at 2.05–2.17 Å, 1 Sn at 2.17 Å, 1 Bi at 2.27 Å
O ×2 at 0.5000 0.2425 0.5766; neighbours 5 Mg at 2.12–2.22 Å
O ×1 at 0.0000 0.0000 0.3851; neighbours 4 Mg at 2.07–2.13 Å, 1 Sn at 2.26 Å
O ×1 at 0.0000 0.5000 0.4687; neighbours 4 Mg at 2.09–2.11 Å, 1 Bi at 2.41 Å
O ×1 at 0.5000 0.0000 0.0849; neighbours 3 Mg at 2.08–2.19 Å, 2 Sn at 2.17 Å
O ×1 at 0.5000 0.5000 0.1152; neighbours 3 Mg at 1.96–2.20 Å, 2 Bi at 2.40 Å
Volume 193.0 Å³ per formula unit, formation energy -3360 kJ/mol

---

Mg6BiSnO8
Space group Pm (No. 6), 16 atoms in the conventional cell
Cell: a = 4.072 Å, b = 4.121 Å, c = 12.182 Å, β = 90.50 °
Mg ×1 at 0.0472 0.0000 0.5117; neighbours 6 O at 2.04–2.11 Å
Mg ×1 at 0.5444 0.5000 0.5063; neighbours 6 O at 2.04–2.38 Å
Mg ×1 at 0.5593 0.0000 0.7024; neighbours 6 O at 2.03–2.30 Å
Mg ×1 at 0.5405 0.0000 0.3352; neighbours 5 O at 2.03–2.17 Å
Mg ×1 at 0.0433 0.5000 0.6755; neighbours 5 O at 2.00–2.07 Å
Mg ×1 at 0.0416 0.5000 0.3357; neighbours 5 O at 2.04–2.14 Å
Sn ×1 at 0.7599 0.0000 0.0668; neighbours 3 O at 2.20–2.37 Å
Bi ×1 at 0.3537 0.5000 0.8974; neighbours 5 O at 2.07–2.76 Å
O ×1 at 0.0554 0.0000 0.6841; neighbours 5 Mg at 2.03–2.10 Å
O ×1 at 0.0415 0.0000 0.3381; neighbours 5 Mg at 2.03–2.11 Å
O ×1 at 0.5468 0.5000 0.7021; neighbours 5 Mg at 2.05–2.38 Å, 1 Bi at 2.51 Å
O ×1 at 0.5414 0.5000 0.3358; neighbours 5 Mg at 2.04–2.08 Å
O ×1 at 0.5760 0.0000 0.8813; neighbours 1 Mg at 2.18 Å, 2 Bi at 2.26 Å, 1 Sn at 2.37 Å
O ×1 at 0.5472 0.0000 0.5135; neighbours 6 Mg at 2.04–2.30 Å
O ×1 at 0.7572 0.5000 0.0025; neighbours 2 Bi at 2.07–2.76 Å, 2 Sn at 2.20 Å
O ×1 at 0.0447 0.5000 0.5117; neighbours 6 Mg at 2.00–2.14 Å
Volume 204.4 Å³ per formula unit, formation energy -3695 kJ/mol